Relaxed crystal structures (calculated, ±0.7 kcal/mol per atom)

### V2O5
Space group P1 (No. 1), 105 atoms in the conventional cell
Cell: a = 11.593 Å, b = 11.612 Å, c = 11.615 Å, α = 88.46 °, β = 87.49 °, γ = 84.09 °
V: neighbours 4 to 6 O at 1.57–2.27 Å
O: neighbours 1 to 3 V at 1.57–2.27 Å
Volume 103.6 Å³ per formula unit, formation energy -357 kcal/mol

---

### V4O7
Space group P-1 (No. 2), 22 atoms in the conventional cell
Cell: a = 5.112 Å, b = 6.524 Å, c = 7.546 Å, α = 90.47 °, β = 90.12 °, γ = 105.26 °
V ×2 at 0.7333 0.3648 0.9871
V ×2 at 0.8235 0.8411 0.1173
V ×2 at 0.2997 0.2157 0.3225
V ×2 at 0.1656 0.6819 0.3813
O ×2 at 0.4761 0.7385 0.2253
O ×2 at 0.1489 0.3774 0.4484
O ×2 at 0.0675 0.4266 0.8313
O ×2 at 0.9125 0.0398 0.6794
O ×2 at 0.3653 0.3225 0.1034
O ×2 at 0.4081 0.7898 0.5849
O ×2 at 0.8323 0.1187 0.0387
Volume 121.4 Å³ per formula unit, formation energy -631 kcal/mol

---

### V2O5
Space group P1 (No. 1), 105 atoms in the conventional cell
Cell: a = 10.984 Å, b = 12.068 Å, c = 12.556 Å, α = 87.34 °, β = 88.54 °, γ = 87.11 °
V: neighbours 4 to 6 O at 1.57–2.73 Å, 0 to 2 V at 2.65–2.69 Å
O: neighbours 1 to 3 V at 1.57–2.73 Å, 0 to 1 O at 1.44 Å
Volume 110.7 Å³ per formula unit, formation energy -352 kcal/mol

---

### V2O5
Space group P1 (No. 1), 105 atoms in the conventional cell
Cell: a = 11.146 Å, b = 11.458 Å, c = 11.770 Å, α = 85.94 °, β = 81.70 °, γ = 88.62 °
V: neighbours 4 to 6 O at 1.57–2.31 Å, 0 to 1 V at 2.75–2.81 Å
O: neighbours 0 to 3 V at 1.57–2.31 Å, 0 to 1 O at 1.21–1.45 Å
Volume 98.9 Å³ per formula unit, formation energy -344 kcal/mol

---

### V2O5
Space group Pmc2_1 (No. 26), 14 atoms in the conventional cell
Cell: a = 3.145 Å, b = 4.228 Å, c = 14.400 Å
V ×2 at 0.0000 0.5401 0.1696
V ×2 at 0.0000 0.6239 0.8863
O ×2 at 0.5000 0.3437 0.6227
O ×2 at 0.5000 0.8267 0.8846
O ×2 at 0.0000 0.8363 0.6725
O ×2 at 0.0000 0.3601 0.7903
O ×2 at 0.0000 0.3954 0.9739
Volume 95.7 Å³ per formula unit, formation energy -360 kcal/mol

---

### VO
Space group Fm-3m (No. 225), 8 atoms in the conventional cell
Cell: a = 4.303 Å
V ×4 at 0.0000 0.0000 0.5000
O ×4 at 0.0000 0.0000 0.0000
Volume 19.9 Å³ per formula unit

---

### VO2
Space group P2_1/c (No. 14), 24 atoms in the conventional cell
Cell: a = 2.870 Å, b = 10.629 Å, c = 8.773 Å, β = 91.97 °
V ×4 at 0.2350 0.8861 0.9465
V ×4 at 0.7371 0.8982 0.5817
O ×4 at 0.8022 0.8575 0.8005
O ×4 at 0.7438 0.5129 0.8856
O ×4 at 0.3035 0.7855 0.5273
O ×4 at 0.7575 0.5710 0.5778
Volume 33.4 Å³ per formula unit, formation energy -165 kcal/mol

---

### V4O7
Space group P-1 (No. 2), 22 atoms in the conventional cell
Cell: a = 5.602 Å, b = 6.118 Å, c = 7.495 Å, α = 74.11 °, β = 75.55 °, γ = 80.31 °
V ×2 at 0.6656 0.0939 0.2959
V ×2 at 0.4773 0.4082 0.8470
V ×2 at 0.0830 0.2436 0.2644
V ×2 at 0.1672 0.3322 0.6029
O ×2 at 0.7509 0.3840 0.3394
O ×2 at 0.1734 0.5125 0.3358
O ×2 at 0.5808 0.8109 0.2635
O ×2 at 0.8374 0.6736 0.9657
O ×2 at 0.6823 0.8832 0.5654
O ×2 at 0.3891 0.7083 0.9289
O ×2 at 0.0080 0.0483 0.7230
Volume 118.9 Å³ per formula unit, formation energy -592 kcal/mol